Crystal structures (computed, from a machine-learned potential, ±0.05 eV/atom)

### DyNiGe2
Space group Cmcm (No. 63), 16 atoms in the conventional cell
Cell: a = 4.052 Å, b = 16.752 Å, c = 4.083 Å
Dy ×4 at 0.0000 0.6082 0.7500; neighbours 10 Ge at 3.08–3.23 Å, 5 Ni at 3.10–3.59 Å, 6 Dy at 4.05–4.16 Å
Ni ×4 at 0.0000 0.8225 0.7500; neighbours 5 Ge at 2.28–2.37 Å, 5 Dy at 3.10–3.59 Å
Ge ×4 at 0.0000 0.9583 0.7500; neighbours 1 Ni at 2.28 Å, 2 Ge at 2.47 Å, 6 Dy at 3.08–3.23 Å
Ge ×4 at 0.5000 0.7493 0.7500; neighbours 4 Ni at 2.37 Å, 4 Ge at 2.88 Å, 4 Dy at 3.11–3.14 Å
Volume 69.3 Å³ per formula unit, formation energy -0.784 eV/atom

### Li2MnVP3O12
Space group P-1 (No. 2), 38 atoms in the conventional cell
Cell: a = 8.186 Å, b = 8.200 Å, c = 8.626 Å, α = 89.55 °, β = 63.61 °, γ = 60.36 °
Li ×2 at 0.6254 0.3044 0.1314; neighbours 5 O at 1.92–2.40 Å
Li ×2 at 0.9349 0.7258 0.1410; neighbours 4 O at 1.84–2.12 Å
Mn ×2 at 0.2796 0.8576 0.5703; neighbours 6 O at 1.88–2.22 Å
V ×2 at 0.3082 0.3372 0.0512; neighbours 6 O at 1.81–1.96 Å
P ×2 at 0.7911 0.4583 0.2500; neighbours 4 O at 1.48–1.59 Å
P ×2 at 0.2194 0.7359 0.2464; neighbours 4 O at 1.50–1.56 Å
P ×2 at 0.4938 0.0312 0.2590; neighbours 4 O at 1.50–1.56 Å
O ×2 at 0.7503 0.4697 0.0854; neighbours 1 P at 1.59 Å, 1 V at 1.96 Å, 2 Li at 2.01–2.12 Å
O ×2 at 0.8478 0.2526 0.2608; neighbours 1 P at 1.53 Å, 1 Mn at 1.89 Å, 1 Li at 2.40 Å
O ×2 at 0.9920 0.4713 0.1886; neighbours 1 P at 1.55 Å, 1 V at 1.95 Å, 1 Li at 1.98 Å
O ×2 at 0.3111 0.5139 0.1983; neighbours 1 P at 1.56 Å, 1 V at 1.95 Å, 1 Li at 2.06 Å
O ×2 at 0.3883 0.7653 0.0919; neighbours 1 P at 1.56 Å, 1 V at 1.90 Å, 1 Li at 2.08 Å
O ×2 at 0.6738 0.8271 0.1232; neighbours 1 P at 1.55 Å, 1 V at 1.93 Å, 1 Li at 1.95 Å
O ×2 at 0.6001 0.6165 0.4148; neighbours 1 P at 1.48 Å, 1 Mn at 2.09 Å
O ×2 at 0.0098 0.8537 0.2437; neighbours 1 P at 1.51 Å, 1 Li at 1.84 Å, 1 Mn at 2.22 Å
O ×2 at 0.1918 0.7946 0.4253; neighbours 1 P at 1.50 Å, 1 Mn at 1.88 Å
O ×2 at 0.3517 0.1594 0.1794; neighbours 1 P at 1.56 Å, 1 V at 1.81 Å
O ×2 at 0.6149 0.1205 0.2685; neighbours 1 P at 1.52 Å, 1 Li at 1.92 Å, 1 Mn at 1.98 Å
O ×2 at 0.3511 0.0215 0.4378; neighbours 1 P at 1.50 Å, 1 Mn at 1.90 Å
Volume 216.9 Å³ per formula unit, formation energy -2.478 eV/atom

### RbMg30BO31
Space group Pmm2 (No. 25), 63 atoms in the conventional cell
Cell: a = 8.292 Å, b = 8.668 Å, c = 8.461 Å
Rb ×1 at 0.0000 0.5000 0.0190; neighbours 13 O at 2.40–3.74 Å
Mg ×1 at 0.0000 0.0000 0.9988; neighbours 6 O at 1.94–2.17 Å
Mg ×1 at 0.5000 0.0000 0.0028; neighbours 6 O at 1.98–2.18 Å
Mg ×1 at 0.0000 0.5000 0.4921; neighbours 5 O at 2.00–2.23 Å
Mg ×1 at 0.5000 0.5000 0.5067; neighbours 6 O at 1.95–2.18 Å
Mg ×1 at 0.0000 0.0000 0.5020; neighbours 6 O at 2.06–2.11 Å
Mg ×1 at 0.5000 0.0000 0.4983; neighbours 6 O at 2.06–2.16 Å
Mg ×4 at 0.2575 0.7630 0.9997; neighbours 6 O at 2.01–2.38 Å
Mg ×4 at 0.2503 0.7503 0.5011; neighbours 6 O at 2.07–2.17 Å
Mg ×2 at 0.2677 0.5000 0.2613; neighbours 5 O at 1.93–2.35 Å
Mg ×2 at 0.2528 0.0000 0.2515; neighbours 6 O at 2.05–2.19 Å
Mg ×2 at 0.2451 0.5000 0.7440; neighbours 6 O at 2.01–2.23 Å
Mg ×2 at 0.2483 0.0000 0.7491; neighbours 6 O at 2.06–2.19 Å
Mg ×2 at 0.0000 0.7624 0.2540; neighbours 5 O at 2.06–2.16 Å
Mg ×2 at 0.5000 0.7441 0.2457; neighbours 6 O at 2.06–2.22 Å
Mg ×2 at 0.0000 0.7533 0.7493; neighbours 6 O at 2.08–2.20 Å
Mg ×2 at 0.5000 0.7629 0.7519; neighbours 6 O at 2.06–2.28 Å
B ×1 at 0.5000 0.5000 0.9362; neighbours 3 O at 1.43–1.45 Å
O ×1 at 0.5000 0.5000 0.2767; neighbours 5 Mg at 1.93–2.13 Å
O ×1 at 0.0000 0.0000 0.2556; neighbours 6 Mg at 2.06–2.17 Å
O ×1 at 0.5000 0.0000 0.2542; neighbours 6 Mg at 2.05–2.22 Å
O ×1 at 0.0000 0.5000 0.7283; neighbours 5 Mg at 2.00–2.20 Å, 1 Rb at 2.46 Å
O ×1 at 0.5000 0.5000 0.7643; neighbours 1 B at 1.45 Å, 5 Mg at 2.12–2.28 Å
O ×1 at 0.0000 0.0000 0.7459; neighbours 6 Mg at 2.06–2.14 Å
O ×1 at 0.5000 0.0000 0.7456; neighbours 6 Mg at 2.06–2.18 Å
O ×4 at 0.2512 0.7479 0.2474; neighbours 6 Mg at 2.06–2.19 Å, 1 Rb at 3.56 Å
O ×4 at 0.2501 0.7477 0.7527; neighbours 6 Mg at 2.08–2.19 Å, 1 Rb at 3.74 Å
O ×2 at 0.3377 0.5000 0.9919; neighbours 1 B at 1.43 Å, 4 Mg at 2.23–2.38 Å, 1 Rb at 2.81 Å
O ×2 at 0.2515 0.0000 0.0001; neighbours 6 Mg at 2.05–2.13 Å
O ×2 at 0.2555 0.5000 0.5069; neighbours 6 Mg at 2.01–2.17 Å
O ×2 at 0.2511 0.0000 0.5004; neighbours 6 Mg at 2.06–2.16 Å
O ×2 at 0.0000 0.7760 0.9996; neighbours 5 Mg at 1.94–2.16 Å, 1 Rb at 2.40 Å
O ×2 at 0.5000 0.7714 0.9965; neighbours 5 Mg at 1.98–2.12 Å
O ×2 at 0.0000 0.7568 0.5014; neighbours 6 Mg at 2.08–2.23 Å
O ×2 at 0.5000 0.7504 0.5061; neighbours 6 Mg at 2.07–2.20 Å
Volume 608.1 Å³ per formula unit, formation energy -2.908 eV/atom

### Fe4As3O23
Space group P1 (No. 1), 30 atoms in the conventional cell
Cell: a = 7.677 Å, b = 7.689 Å, c = 7.689 Å, α = 92.14 °, β = 91.90 °, γ = 91.65 °
Fe ×1 at 0.8346 0.1356 0.8614; neighbours 6 O at 1.82–1.90 Å
Fe ×1 at 0.1225 0.1656 0.1509; neighbours 6 O at 1.89–2.16 Å
Fe ×1 at 0.0943 0.8758 0.8607; neighbours 6 O at 1.82–1.91 Å
Fe ×1 at 0.8351 0.8778 0.1195; neighbours 6 O at 1.82–1.90 Å
As ×1 at 0.4716 0.0112 0.9939; neighbours 4 O at 1.66–1.70 Å
As ×1 at 0.9684 0.0094 0.4984; neighbours 4 O at 1.66–1.70 Å
As ×1 at 0.9685 0.5139 0.9943; neighbours 4 O at 1.66–1.70 Å
O ×1 at 0.8416 0.3724 0.8673; neighbours 1 As at 1.70 Å, 1 Fe at 1.82 Å
O ×1 at 0.5937 0.1245 0.8561; neighbours 1 As at 1.69 Å, 1 Fe at 1.85 Å
O ×1 at 0.8295 0.1233 0.6211; neighbours 1 As at 1.69 Å, 1 Fe at 1.85 Å
O ×1 at 0.1003 0.4085 0.1270; neighbours 1 As at 1.66 Å, 1 Fe at 1.90 Å
O ×1 at 0.3658 0.1436 0.1267; neighbours 1 As at 1.66 Å, 1 Fe at 1.90 Å
O ×1 at 0.1007 0.1411 0.3935; neighbours 1 As at 1.66 Å, 1 Fe at 1.89 Å
O ×1 at 0.0824 0.6350 0.8560; neighbours 1 As at 1.69 Å, 1 Fe at 1.85 Å
O ×1 at 0.3312 0.8826 0.8673; neighbours 1 As at 1.70 Å, 1 Fe at 1.82 Å
O ×1 at 0.0819 0.8702 0.6199; neighbours 1 As at 1.69 Å, 1 Fe at 1.85 Å
O ×1 at 0.8291 0.6370 0.1071; neighbours 1 As at 1.69 Å, 1 Fe at 1.85 Å
O ×1 at 0.5942 0.8728 0.1076; neighbours 1 As at 1.69 Å, 1 Fe at 1.85 Å
O ×1 at 0.8415 0.8833 0.3561; neighbours 1 As at 1.70 Å, 1 Fe at 1.82 Å
O ×1 at 0.0762 0.8899 0.1017; neighbours 3 Fe at 1.86–2.16 Å
O ×1 at 0.8476 0.8895 0.8735; neighbours 3 Fe at 1.90 Å
O ×1 at 0.8479 0.1184 0.1023; neighbours 3 Fe at 1.86–2.15 Å
O ×1 at 0.0758 0.1169 0.8748; neighbours 3 Fe at 1.86–2.16 Å
O ×1 at 0.2912 0.4886 0.5368; neighbours 1 O at 1.21 Å
O ×1 at 0.4622 0.5171 0.0738
O ×1 at 0.4210 0.8958 0.4455
O ×1 at 0.7269 0.4002 0.3855; neighbours 1 O at 1.27 Å
O ×1 at 0.7158 0.6059 0.5837; neighbours 1 O at 1.27 Å
O ×1 at 0.8074 0.5049 0.4934; neighbours 2 O at 1.27 Å
O ×1 at 0.3409 0.3893 0.6442; neighbours 1 O at 1.21 Å
Volume 453.1 Å³ per formula unit, formation energy -0.708 eV/atom

### Ti2Ga
Space group P6_3/mmc (No. 194), 6 atoms in the conventional cell
Cell: a = 4.513 Å, c = 5.484 Å
Ti ×2 at 0.6667 0.3333 0.2500; neighbours 5 Ga at 2.61–2.74 Å, 12 Ti at 2.94–3.78 Å
Ti ×2 at 0.0000 0.0000 0.0000; neighbours 8 Ti at 2.74–2.94 Å, 6 Ga at 2.94 Å
Ga ×2 at 0.6667 0.3333 0.7500; neighbours 11 Ti at 2.61–2.94 Å
Volume 48.4 Å³ per formula unit, formation energy -0.431 eV/atom
Same arrangement of atoms: Sc2Al, Tb2In, Co2Ge, Nd2Tl

### Li4NiOF4
Space group I4/mmm (No. 139), 20 atoms in the conventional cell
Cell: a = 2.852 Å, c = 20.205 Å
Li ×4 at 0.0000 0.0000 0.3980; neighbours 5 F at 2.00 Å, 1 O at 2.06 Å
Li ×4 at 0.5000 0.5000 0.2981; neighbours 6 F at 1.96–2.02 Å
Ni ×2 at 0.5000 0.5000 0.5000; neighbours 4 O at 2.02 Å, 2 F at 2.12 Å
O ×2 at 0.0000 0.0000 0.5000; neighbours 4 Ni at 2.02 Å, 2 Li at 2.06 Å
F ×4 at 0.5000 0.5000 0.3951; neighbours 5 Li at 1.96–2.02 Å, 1 Ni at 2.12 Å
F ×4 at 0.0000 0.0000 0.2988; neighbours 6 Li at 1.96–2.02 Å
Volume 82.2 Å³ per formula unit, formation energy -2.767 eV/atom
Same arrangement of atoms: Er4ThCN4, Cd4InAsTe4, HfNb4CN4, CdIn4As4Te

### Co2LaAsN
Space group Cmcm (No. 63), 20 atoms in the conventional cell
Cell: a = 3.757 Å, b = 11.083 Å, c = 6.973 Å
La ×4 at 0.0000 0.4571 0.2500; neighbours 4 N at 2.61 Å, 5 As at 3.02–4.05 Å
Co ×8 at 0.0000 0.1646 0.4477; neighbours 1 N at 1.86 Å, 3 As at 2.41–2.44 Å
As ×4 at 0.5000 0.2296 0.2500; neighbours 6 Co at 2.41–2.44 Å, 5 La at 3.02–4.05 Å
N ×4 at 0.0000 0.0000 0.5000; neighbours 2 Co at 1.86 Å, 4 La at 2.61 Å
Volume 72.6 Å³ per formula unit, formation energy -0.779 eV/atom

### Er9MnS14
Space group Cm (No. 8), 48 atoms in the conventional cell
Cell: a = 12.546 Å, b = 3.761 Å, c = 22.796 Å, β = 105.18 °
Er ×2 at 0.6928 0.0000 0.8994; neighbours 7 S at 2.70–2.97 Å
Er ×2 at 0.2040 0.5000 0.4080; neighbours 7 S at 2.69–2.92 Å
Er ×2 at 0.3108 0.0000 0.6069; neighbours 8 S at 2.66–3.26 Å
Er ×2 at 0.3032 0.0000 0.0923; neighbours 7 S at 2.69–2.91 Å
Er ×2 at 0.4983 0.5000 0.9947; neighbours 6 S at 2.62–2.70 Å
Er ×2 at 0.5065 0.5000 0.5027; neighbours 6 S at 2.62–2.70 Å
Er ×2 at 0.3900 0.5000 0.2899; neighbours 6 S at 2.64–2.77 Å
Er ×2 at 0.6082 0.5000 0.7170; neighbours 6 S at 2.65–2.73 Å
Er ×2 at 0.1145 0.0000 0.2091; neighbours 6 S at 2.64–2.77 Å
Mn ×2 at 0.8793 0.0000 0.7886; neighbours 6 S at 2.55–2.66 Å
S ×2 at 0.7596 0.5000 0.8242; neighbours 2 Mn at 2.66 Å, 3 Er at 2.67–2.82 Å
S ×2 at 0.2621 0.0000 0.3234; neighbours 5 Er at 2.71–2.92 Å
S ×2 at 0.7353 0.0000 0.6807; neighbours 1 Mn at 2.64 Å, 4 Er at 2.73–2.85 Å
S ×2 at 0.2425 0.5000 0.1756; neighbours 5 Er at 2.71–2.91 Å
S ×2 at 0.8384 0.5000 0.9735; neighbours 5 Er at 2.70–2.86 Å
S ×2 at 0.3471 0.0000 0.4757; neighbours 5 Er at 2.70–3.14 Å
S ×2 at 0.6667 0.0000 0.5292; neighbours 5 Er at 2.70–2.92 Å
S ×2 at 0.1574 0.5000 0.0234; neighbours 5 Er at 2.69–2.97 Å
S ×2 at 0.5343 0.5000 0.8864; neighbours 1 Mn at 2.55 Å, 3 Er at 2.62–2.70 Å
S ×2 at 0.5457 0.5000 0.3937; neighbours 4 Er at 2.64–2.69 Å
S ×2 at 0.4621 0.5000 0.6087; neighbours 4 Er at 2.62–2.66 Å
S ×2 at 0.4606 0.5000 0.1051; neighbours 4 Er at 2.64–2.69 Å
S ×2 at 0.4790 0.0000 0.7430; neighbours 2 Mn at 2.62 Å, 3 Er at 2.65–3.26 Å
S ×2 at 0.5015 0.0000 0.2490; neighbours 4 Er at 2.65 Å
Volume 519.0 Å³ per formula unit, formation energy -2.285 eV/atom